Relaxed crystal structure (calculated, from a machine-learned potential, ±0.03 eV per atom)

### Sb2P3O12
Space group P2_1/c (No. 14), 68 atoms in the conventional cell
Cell: a = 8.452 Å, b = 8.669 Å, c = 14.072 Å, β = 124.08 °
Sb ×4; neighbours 6 O at 1.92–1.96 Å
Sb ×4; neighbours 6 O at 2.03–2.30 Å
P ×4; neighbours 4 O at 1.51–1.54 Å
P ×4; neighbours 4 O at 1.51–1.55 Å
P ×4; neighbours 4 O at 1.51–1.54 Å
O ×4; neighbours 1 P at 1.55 Å, 1 Sb at 1.95 Å
O ×4; neighbours 1 P at 1.54 Å, 1 Sb at 1.94 Å
O ×4; neighbours 1 P at 1.54 Å, 1 Sb at 1.92 Å
O ×4; neighbours 1 P at 1.54 Å, 1 Sb at 1.96 Å
O ×4; neighbours 1 P at 1.53 Å, 1 Sb at 2.06 Å
O ×4; neighbours 1 P at 1.51 Å, 1 Sb at 2.03 Å
O ×4; neighbours 1 P at 1.52 Å, 1 Sb at 2.09 Å
O ×4; neighbours 1 P at 1.55 Å, 1 Sb at 1.93 Å
O ×4; neighbours 1 P at 1.51 Å, 1 Sb at 2.30 Å
O ×4; neighbours 1 P at 1.51 Å, 1 Sb at 2.08 Å
O ×4; neighbours 1 P at 1.53 Å, 1 Sb at 2.08 Å
O ×4; neighbours 1 P at 1.53 Å, 1 Sb at 1.93 Å
Volume 213.5 Å³ per formula unit, formation energy -34.92 eV per formula unit